V2MOs (Fm-3m), M = Cr, Mo and W (computed, machine-learned potential, ±0.05 eV/atom)

| compound | a (Å) | volume per formula unit (Å³) | M–V distance (Å) | formation energy from the elements (eV/atom) |
| --- | --- | --- | --- | --- |
| V2CrOs | 5.936 | 52.3 | 2.57 | -0.304 |
| V2MoOs | 6.058 | 55.6 | 2.62 | -0.320 |
| V2WOs | 6.067 | 55.8 | 2.63 | -0.251 |